Crystal structures (computed, from a machine-learned potential, ±6 kJ/mol per atom)

### BaV2H2Se2O11
Space group P2_1/c (No. 14), 72 atoms in the conventional cell
Cell: a = 10.795 Å, b = 5.088 Å, c = 17.841 Å, β = 91.68 °
Ba ×4 at 0.3315 0.2138 0.0442; neighbours 10 O at 2.71–3.54 Å
V ×4 at 0.0477 0.2728 0.1857; neighbours 5 O at 1.60–1.96 Å
V ×4 at 0.5460 0.7307 0.1915; neighbours 6 O at 1.62–2.20 Å
H ×4 at 0.0728 0.0370 0.9406; neighbours 1 O at 0.96 Å
H ×4 at 0.0847 0.3373 0.9310; neighbours 1 O at 0.97 Å
Se ×4 at 0.2322 0.7557 0.1911; neighbours 3 O at 1.66–1.73 Å
Se ×4 at 0.6605 0.2440 0.1079; neighbours 3 O at 1.65–1.74 Å
O ×4 at 0.6963 0.2973 0.0196; neighbours 1 Se at 1.65 Å, 2 Ba at 2.75–2.85 Å
O ×4 at 0.6907 0.6801 0.2132; neighbours 1 V at 1.62 Å
O ×4 at 0.3598 0.8144 0.1440; neighbours 1 Se at 1.66 Å, 1 V at 2.20 Å, 2 Ba at 2.71–3.54 Å
O ×4 at 0.5766 0.9606 0.0958; neighbours 1 Se at 1.71 Å, 1 V at 2.10 Å, 2 Ba at 2.86–3.06 Å
O ×4 at 0.5323 0.0653 0.2404; neighbours 2 V at 1.72–1.92 Å
O ×4 at 0.9428 0.3299 0.1226; neighbours 1 V at 1.60 Å
O ×4 at 0.5352 0.4578 0.1157; neighbours 1 Se at 1.74 Å, 1 V at 1.94 Å, 1 Ba at 2.80 Å
O ×4 at 0.1374 0.9744 0.1439; neighbours 1 Se at 1.72 Å, 1 V at 1.96 Å, 1 Ba at 3.04 Å
O ×4 at 0.1875 0.4652 0.1478; neighbours 1 Se at 1.73 Å, 1 V at 1.94 Å, 1 Ba at 2.76 Å
O ×4 at 0.0282 0.4948 0.2558; neighbours 2 V at 1.70–1.95 Å
O ×4 at 0.1180 0.1888 0.9587; neighbours 2 H at 0.96 Å, 1 Ba at 2.73 Å
Volume 244.9 Å³ per formula unit, formation energy -3226 kJ/mol

### BaV2H2Se4O14
Space group P2_1/c (No. 14), 46 atoms in the conventional cell
Cell: a = 9.643 Å, b = 6.999 Å, c = 9.825 Å, β = 116.37 °
Ba ×2 at 0.0000 0.5000 0.5000; neighbours 10 O at 2.78–2.95 Å
V ×4 at 0.7951 0.5287 0.0556; neighbours 6 O at 1.61–2.24 Å
H ×4 at 0.3788 0.4181 0.5566; neighbours 1 O at 0.99 Å
Se ×4 at 0.4439 0.4247 0.8090; neighbours 3 O at 1.68–1.74 Å
Se ×4 at 0.8126 0.5065 0.7459; neighbours 3 O at 1.69–1.71 Å
O ×4 at 0.5718 0.5905 0.9175; neighbours 1 Se at 1.68 Å, 1 V at 2.02 Å
O ×4 at 0.8487 0.6528 0.8972; neighbours 1 Se at 1.71 Å, 1 V at 2.04 Å, 1 Ba at 2.78 Å
O ×4 at 0.0073 0.5692 0.2206; neighbours 1 Se at 1.70 Å, 1 V at 1.99 Å, 1 Ba at 2.82 Å
O ×4 at 0.7787 0.8396 0.1018; neighbours 1 Se at 1.69 Å, 1 V at 2.24 Å, 1 Ba at 2.95 Å
O ×4 at 0.7285 0.4779 0.2201; neighbours 1 Se at 1.70 Å, 1 V at 2.02 Å, 1 Ba at 2.84 Å
O ×4 at 0.8044 0.3114 0.0053; neighbours 1 V at 1.61 Å, 1 Ba at 2.90 Å
O ×4 at 0.4489 0.4993 0.6424; neighbours 1 H at 0.99 Å, 1 Se at 1.74 Å
Volume 297.0 Å³ per formula unit, formation energy -3657 kJ/mol

### BaH6Si2O8
Space group P2_1/c (No. 14), 68 atoms in the conventional cell
Cell: a = 7.830 Å, b = 10.510 Å, c = 8.423 Å, β = 94.74 °
Ba ×4 at 0.2946 0.6498 0.8770; neighbours 10 O at 2.72–3.22 Å
Si ×4 at 0.0079 0.8832 0.7262; neighbours 4 O at 1.57–1.64 Å
Si ×4 at 0.7977 0.7453 0.4681; neighbours 4 O at 1.59–1.64 Å
H ×4 at 0.3872 0.9196 0.6978; neighbours 1 O at 0.99 Å
H ×4 at 0.5679 0.8624 0.7244; neighbours 1 O at 0.97 Å
H ×4 at 0.5013 0.6107 0.5473; neighbours 1 O at 0.98 Å
H ×4 at 0.3292 0.5372 0.5071; neighbours 1 O at 0.98 Å
H ×4 at 0.6799 0.6694 0.7388; neighbours 1 O at 1.00 Å
H ×4 at 0.9179 0.5666 0.6581; neighbours 1 O at 0.99 Å
O ×4 at 0.9647 0.7871 0.8716; neighbours 2 Si at 1.63 Å, 1 Ba at 2.96 Å
O ×4 at 0.9797 0.0299 0.7822; neighbours 1 H at 0.99 Å, 1 Si at 1.63 Å, 1 Ba at 2.74 Å
O ×4 at 0.1926 0.8496 0.6781; neighbours 1 Si at 1.57 Å, 2 Ba at 2.72–2.76 Å
O ×4 at 0.8543 0.8669 0.5826; neighbours 2 Si at 1.64 Å, 1 Ba at 3.22 Å
O ×4 at 0.7340 0.6277 0.5670; neighbours 1 Si at 1.59 Å
O ×4 at 0.6417 0.7904 0.3380; neighbours 1 H at 1.00 Å, 1 Si at 1.64 Å, 1 Ba at 2.83 Å
O ×4 at 0.3766 0.6191 0.5437; neighbours 2 H at 0.98 Å, 2 Ba at 2.85–2.95 Å
O ×4 at 0.5060 0.9315 0.6695; neighbours 2 H at 0.97–0.99 Å, 2 Ba at 2.82–2.98 Å
Volume 172.7 Å³ per formula unit, formation energy -3543 kJ/mol

### BaH2SiO4
Space group P2_1/c (No. 14), 32 atoms in the conventional cell
Cell: a = 7.129 Å, b = 7.596 Å, c = 8.610 Å, β = 123.66 °
Ba ×4 at 0.6601 0.8601 0.2378; neighbours 9 O at 2.69–3.09 Å
Si ×4 at 0.1813 0.8461 0.2680; neighbours 4 O at 1.59–1.67 Å
H ×4 at 0.1093 0.0779 0.3919; neighbours 1 O at 1.00 Å
H ×4 at 0.1764 0.4471 0.5605; neighbours 1 O at 0.99 Å
O ×4 at 0.9295 0.7888 0.1050; neighbours 1 Si at 1.61 Å, 2 Ba at 2.78–2.87 Å
O ×4 at 0.3705 0.8015 0.8671; neighbours 1 Si at 1.59 Å, 3 Ba at 2.69–3.09 Å
O ×4 at 0.1597 0.9534 0.4261; neighbours 1 H at 1.00 Å, 1 Si at 1.67 Å, 2 Ba at 2.81–3.07 Å
O ×4 at 0.2737 0.9972 0.1845; neighbours 1 H at 0.99 Å, 1 Si at 1.67 Å, 2 Ba at 2.74–2.81 Å
Volume 97.0 Å³ per formula unit, formation energy -1950 kJ/mol

### BaSn2H2O4
Space group P2_1/m (No. 11), 18 atoms in the conventional cell
Cell: a = 7.191 Å, b = 5.732 Å, c = 7.519 Å, β = 107.75 °
Ba ×2 at 0.1881 0.2500 0.4316; neighbours 9 O at 2.66–3.58 Å
Sn ×2 at 0.6495 0.2500 0.1478; neighbours 3 O at 2.06 Å
Sn ×2 at 0.0885 0.2500 0.8902; neighbours 3 O at 2.04–2.11 Å
H ×2 at 0.6333 0.2500 0.4834; neighbours 1 O at 0.98 Å
H ×2 at 0.7085 0.2500 0.7838; neighbours 1 O at 0.97 Å
O ×4 at 0.1471 0.9991 0.7231; neighbours 2 Sn at 2.04–2.06 Å, 2 Ba at 2.71–2.74 Å
O ×2 at 0.5296 0.2500 0.3635; neighbours 1 H at 0.98 Å, 1 Sn at 2.06 Å, 3 Ba at 2.66–3.58 Å
O ×2 at 0.7980 0.2500 0.7104; neighbours 1 H at 0.97 Å, 1 Sn at 2.11 Å, 2 Ba at 3.07 Å
Volume 147.6 Å³ per formula unit, formation energy -1559 kJ/mol

### BaSnH6O6
Space group P2_1/c (No. 14), 56 atoms in the conventional cell
Cell: a = 9.293 Å, b = 6.330 Å, c = 10.945 Å, β = 118.12 °
Ba ×4 at 0.8200 0.4962 0.7826; neighbours 8 O at 2.69–3.07 Å
Sn ×2 at 0.0000 0.5000 0.5000; neighbours 6 O at 2.04–2.06 Å
Sn ×2 at 0.5000 0.0000 0.5000; neighbours 6 O at 2.02–2.09 Å
H ×4 at 0.5091 0.3304 0.7941; neighbours 1 O at 0.97 Å
H ×4 at 0.8152 0.7286 0.0343; neighbours 1 O at 0.98 Å
H ×4 at 0.6910 0.4292 0.3427; neighbours 1 O at 0.98 Å
H ×4 at 0.5740 0.6201 0.4679; neighbours 1 O at 0.96 Å
H ×4 at 0.1303 0.4874 0.7634; neighbours 1 O at 0.98 Å
H ×4 at 0.2599 0.7803 0.4625; neighbours 1 O at 0.98 Å
O ×4 at 0.5075 0.4796 0.8122; neighbours 1 H at 0.97 Å, 1 Sn at 2.09 Å, 1 Ba at 3.07 Å
O ×4 at 0.9103 0.7122 0.0197; neighbours 1 H at 0.98 Å, 1 Sn at 2.06 Å, 2 Ba at 2.69–2.76 Å
O ×4 at 0.7788 0.3523 0.4184; neighbours 1 H at 0.98 Å, 1 Sn at 2.04 Å, 1 Ba at 2.79 Å
O ×4 at 0.6254 0.7157 0.5451; neighbours 1 H at 0.96 Å, 1 Sn at 2.07 Å, 1 Ba at 2.74 Å
O ×4 at 0.0426 0.4023 0.6925; neighbours 1 H at 0.98 Å, 1 Sn at 2.05 Å, 2 Ba at 2.74–2.83 Å
O ×4 at 0.2868 0.8438 0.3939; neighbours 1 H at 0.98 Å, 1 Sn at 2.02 Å, 1 Ba at 2.75 Å
Volume 142.0 Å³ per formula unit, formation energy -2249 kJ/mol

### TlBa2H7O7
Space group C2/c (No. 15), 68 atoms in the conventional cell
Cell: a = 11.815 Å, b = 6.482 Å, c = 10.483 Å, β = 98.39 °
Ba ×8 at 0.6203 0.1882 0.6332; neighbours 8 O at 2.65–2.97 Å
Tl ×4 at 0.7500 0.7500 0.5000; neighbours 6 O at 2.15–2.33 Å
H ×8 at 0.6073 0.5161 0.8861; neighbours 1 O at 0.98 Å
H ×8 at 0.6322 0.9400 0.8572; neighbours 1 O at 0.97 Å
H ×8 at 0.6376 0.6764 0.7021; neighbours 1 O at 0.97 Å
H ×4 at 0.0000 0.1372 0.7500; neighbours 1 O at 0.96 Å
O ×8 at 0.5981 0.0529 0.8988; neighbours 1 H at 0.97 Å, 1 Tl at 2.33 Å, 3 Ba at 2.70–2.97 Å
O ×8 at 0.6685 0.5444 0.9581; neighbours 1 H at 0.98 Å, 1 Tl at 2.15 Å, 2 Ba at 2.65–2.95 Å
O ×8 at 0.6885 0.7911 0.6951; neighbours 1 H at 0.97 Å, 1 Tl at 2.28 Å, 2 Ba at 2.75 Å
O ×4 at 0.5000 0.4888 0.7500; neighbours 1 H at 0.96 Å, 2 Ba at 2.80 Å
Volume 198.6 Å³ per formula unit, formation energy -2655 kJ/mol

### BaV2U2H4O12
Space group P1 (No. 1), 84 atoms in the conventional cell
Cell: a = 8.313 Å, b = 10.547 Å, c = 14.331 Å, α = 90.18 °, β = 90.07 °, γ = 90.00 °
Ba: neighbours 7 O at 2.67–2.88 Å
U: neighbours 7 O at 1.81–2.37 Å
V: neighbours 5 O at 1.61–1.94 Å
O: neighbours 0 to 2 V at 1.61–1.94 Å, 0 to 2 U at 1.81–2.37 Å, 0 to 1 Ba at 2.67–2.88 Å
Volume 314.1 Å³ per formula unit, formation energy -4445 kJ/mol